Crystal structures (calculated, from a machine-learned potential, ±5 kJ/mol per atom)

### Ca5Mg
Space group C2/m (No. 12), 12 atoms in the conventional cell
Cell: a = 13.412 Å, b = 4.083 Å, c = 9.139 Å, β = 110.22 °
Ca ×4 at 0.8538 0.0000 0.6448
Ca ×4 at 0.8309 0.0000 0.1931
Ca ×2 at 0.5000 0.0000 0.0000
Mg ×2 at 0.5000 0.0000 0.5000
Volume 234.8 Å³ per formula unit, formation energy 0 kJ/mol

### CaMg
Space group P-6m2 (No. 187), 2 atoms in the conventional cell
Cell: a = 3.730 Å, c = 5.529 Å
Ca ×1 at 0.6667 0.3333 0.0000
Mg ×1 at 0.3333 0.6667 0.5000
Volume 66.6 Å³ per formula unit, formation energy 14 kJ/mol

### CaMg2
Space group C2/c (No. 15), 12 atoms in the conventional cell
Cell: a = 10.041 Å, b = 5.951 Å, c = 6.794 Å, β = 121.92 °
Ca ×4 at 0.0000 0.1048 0.7500
Mg ×8 at 0.1646 0.4054 0.2537
Volume 86.2 Å³ per formula unit, formation energy 3 kJ/mol

### CaMg3
Space group P6_3/mmc (No. 194), 8 atoms in the conventional cell
Cell: a = 6.842 Å, c = 5.302 Å
Ca ×2 at 0.6667 0.3333 0.7500
Mg ×6 at 0.1583 0.3166 0.7500
Volume 107.5 Å³ per formula unit, formation energy -15 kJ/mol

### Ca2Mg
Space group Cmmm (No. 65), 12 atoms in the conventional cell
Cell: a = 5.817 Å, b = 17.305 Å, c = 4.187 Å
Ca ×2 at 0.5000 0.0000 0.5000
Ca ×4 at 0.0000 0.1790 0.5000
Ca ×2 at 0.0000 0.0000 0.0000
Mg ×4 at 0.0000 0.3425 0.0000
Volume 105.4 Å³ per formula unit, formation energy -2 kJ/mol

### Ca3Mg
Space group P6_3/mmc (No. 194), 8 atoms in the conventional cell
Cell: a = 7.497 Å, c = 6.058 Å
Ca ×6 at 0.8295 0.6590 0.2500
Mg ×2 at 0.3333 0.6667 0.2500
Volume 147.4 Å³ per formula unit, formation energy 1 kJ/mol
Same arrangement of atoms: ScHg3, Ni3Sn, Ni3In, MgGa3